Crystal structures (computed, from a machine-learned potential, ±0.05 eV per atom)

### Be2Y2FeSi2O10
Space group P2_1/c (No. 14), 34 atoms in the conventional cell
Cell: a = 4.721 Å, b = 7.453 Å, c = 9.902 Å, β = 90.46 °
Y ×4 at 0.9996 0.6081 0.8283; neighbours 8 O at 2.30–2.64 Å
Be ×4 at 0.4634 0.9133 0.8352; neighbours 4 O at 1.58–1.64 Å
Fe ×2 at 0.0000 0.0000 0.0000; neighbours 6 O at 2.01–2.24 Å
Si ×4 at 0.5176 0.7802 0.5780; neighbours 4 O at 1.61–1.64 Å
O ×4 at 0.6884 0.6078 0.6417; neighbours 1 Be at 1.63 Å, 1 Si at 1.64 Å, 1 Fe at 2.19 Å, 1 Y at 2.35 Å
O ×4 at 0.2020 0.4123 0.6672; neighbours 1 Be at 1.58 Å, 1 Fe at 2.01 Å, 2 Y at 2.37–2.46 Å
O ×4 at 0.6793 0.2120 0.0481; neighbours 1 Si at 1.63 Å, 1 Be at 1.64 Å, 1 Fe at 2.24 Å, 1 Y at 2.36 Å
O ×4 at 0.7593 0.5836 0.0289; neighbours 1 Si at 1.61 Å, 2 Y at 2.30 Å
O ×4 at 0.3053 0.8464 0.6964; neighbours 1 Si at 1.63 Å, 1 Be at 1.64 Å, 2 Y at 2.44–2.64 Å
Volume 174.2 Å³ per formula unit, formation energy -56.32 eV per formula unit

---

### BeFePt2
Space group I4/mmm (No. 139), 8 atoms in the conventional cell
Cell: a = 3.898 Å, c = 6.741 Å
Be ×2 at 0.5000 0.5000 0.0000; neighbours 8 Pt at 2.58 Å, 4 Fe at 2.76 Å
Fe ×2 at 0.0000 0.0000 0.0000; neighbours 8 Pt at 2.58 Å, 4 Be at 2.76 Å
Pt ×4 at 0.5000 0.0000 0.2500; neighbours 4 Fe at 2.58 Å, 4 Be at 2.58 Å, 6 Pt at 2.76–3.37 Å
Volume 51.2 Å³ per formula unit, formation energy -1.54 eV per formula unit

---

### Be2FePt
Space group Fm-3m (No. 225), 16 atoms in the conventional cell
Cell: a = 5.475 Å
Be ×8 at 0.2500 0.2500 0.7500; neighbours 4 Pt at 2.37 Å, 4 Fe at 2.37 Å
Fe ×4 at 0.5000 0.5000 0.5000; neighbours 8 Be at 2.37 Å, 6 Pt at 2.74 Å
Pt ×4 at 0.5000 0.5000 0.0000; neighbours 8 Be at 2.37 Å, 6 Fe at 2.74 Å
Volume 41.0 Å³ per formula unit, formation energy -1.70 eV per formula unit

---

### Be2FeRu
Space group Fm-3m (No. 225), 16 atoms in the conventional cell
Cell: a = 5.454 Å
Be ×8 at 0.7500 0.7500 0.7500; neighbours 4 Fe at 2.36 Å, 4 Ru at 2.36 Å
Fe ×4 at 0.5000 0.0000 0.0000; neighbours 8 Be at 2.36 Å, 6 Ru at 2.73 Å
Ru ×4 at 0.5000 0.0000 0.5000; neighbours 8 Be at 2.36 Å, 6 Fe at 2.73 Å
Volume 40.6 Å³ per formula unit, formation energy -0.59 eV per formula unit

---

### BeFeRu2
Space group P4/mmm (No. 123), 4 atoms in the conventional cell
Cell: a = 4.035 Å, c = 2.886 Å
Be ×1 at 0.5000 0.5000 0.5000; neighbours 8 Ru at 2.48 Å, 4 Fe at 2.85 Å
Fe ×1 at 0.0000 0.0000 0.5000; neighbours 8 Ru at 2.48 Å, 4 Be at 2.85 Å, 2 Fe at 2.89 Å
Ru ×2 at 0.0000 0.5000 0.0000; neighbours 4 Be at 2.48 Å, 4 Fe at 2.48 Å, 6 Ru at 2.85–2.89 Å
Volume 47.0 Å³ per formula unit, formation energy 0.00 eV per formula unit

---

### BeFe2Si
Space group Fm-3m (No. 225), 16 atoms in the conventional cell
Cell: a = 5.397 Å
Be ×4 at 0.0000 0.0000 0.0000; neighbours 8 Fe at 2.34 Å
Fe ×8 at 0.2500 0.2500 0.2500; neighbours 4 Si at 2.34 Å, 4 Be at 2.34 Å, 6 Fe at 2.70 Å
Si ×4 at 0.0000 0.0000 0.5000; neighbours 8 Fe at 2.34 Å
Volume 39.3 Å³ per formula unit, formation energy -1.10 eV per formula unit

---

### BeWFe2
Space group Fm-3m (No. 225), 16 atoms in the conventional cell
Cell: a = 5.646 Å
Be ×4 at 0.0000 0.5000 0.5000; neighbours 8 Fe at 2.44 Å, 6 W at 2.82 Å
Fe ×8 at 0.7500 0.7500 0.7500; neighbours 4 Be at 2.44 Å, 4 W at 2.44 Å, 6 Fe at 2.82 Å
W ×4 at 0.0000 0.0000 0.5000; neighbours 8 Fe at 2.44 Å, 6 Be at 2.82 Å, 12 W at 3.99 Å
Volume 45.0 Å³ per formula unit, formation energy -0.02 eV per formula unit

---

### BeIr2Ga
Space group Fm-3m (No. 225), 16 atoms in the conventional cell
Cell: a = 5.818 Å
Be ×4 at 0.5000 0.5000 0.5000; neighbours 8 Ir at 2.52 Å
Ga ×4 at 0.5000 0.5000 0.0000; neighbours 8 Ir at 2.52 Å
Ir ×8 at 0.7500 0.7500 0.2500; neighbours 4 Ga at 2.52 Å, 4 Be at 2.52 Å, 6 Ir at 2.91 Å
Volume 49.2 Å³ per formula unit, formation energy -2.03 eV per formula unit